Mixtures of solids and their lowest-energy products at 0 K (calculated, machine-learned potential)

EuBr2 + SmBr3: no products of lower energy found
PBr5 + RuBr3: no products of lower energy found
CaO + Tc2O7: no products of lower energy found
Ce2O3 + Na: no products of lower energy found

---

Tm2O3 + W: no products of lower energy found

2 TmBr3 + Ti → TiBr2 + 2 TmBr2
Formation energies (kJ/mol): TmBr3 -779; Ti 0; TiBr2 -383; TmBr2 -600.
ΔE = 1×(-383) + 2×(-600) − 2×(-779) − 1×(0) = -25 ± 17 kJ/mol

2 CeS2 + 3 NiS → Ce2S3 + Ni3S4
Formation energies (kJ/mol): CeS2 -612.8; NiS -91.8; Ce2S3 -1189.0; Ni3S4 -321.7.
ΔE = 1×(-1189.0) + 1×(-321.7) − 2×(-612.8) − 3×(-91.8) ≈ -10 ± 30 kJ/mol

Lu2Se3 + Mg: no products of lower energy found

Tl2S + 2 Cs → 2 Tl + Cs2S
Formation energies (kJ/mol): Tl2S -84; Cs 0; Tl 0; Cs2S -361.
ΔE = 2×(0) + 1×(-361) − 1×(-84) − 2×(0) = -277 ± 16 kJ/mol

ThF4 + HoF3: no products of lower energy found

BiI3 + Sc → Bi + ScI3
Formation energies (kJ/mol): BiI3 -153; Sc 0; Bi 0; ScI3 -501.
ΔE = 1×(0) + 1×(-501) − 1×(-153) − 1×(0) = -348 ± 10 kJ/mol

2 Li2O + Th → 4 Li + ThO2
Formation energies (kJ/mol): Li2O -601; Th 0; Li 0; ThO2 -1234.
ΔE = 4×(0) + 1×(-1234) − 2×(-601) − 1×(0) = -32 ± 13 kJ/mol

MgS + B2S3: no products of lower energy found

Bi2O3 + CeO2: no products of lower energy found

---

3 CoF3 + Rh = 3 CoF2 + RhF3   -291 ± 20 kJ/mol
NdCl3 + 2 KCl = K2NdCl5   -36 ± 6 kJ/mol
Ga2Se3 + Pm2Se3: no products of lower energy found
3 OsSe2 + 4 Pu = 3 Os + 2 Pu2Se3   -1642 ± 50 kJ/mol
6 Gd2O3 + 6 WO2 = 2 W + 3 Gd2WO6 + Gd6WO12   -438 ± 80 kJ/mol
2 VCl5 + 5 Sr = 2 V + 5 SrCl2   -2989 ± 30 kJ/mol

---

ZrCl4 + Ir: no products of lower energy found
GeF4 + CeF3: no products of lower energy found
MnI2 + TbI3: no products of lower energy found

---

NaI + NiI2: no products of lower energy found

2 IrBr3 + 3 Ni ⟶ 2 Ir + 3 NiBr2
Formation energies (kcal/mol): IrBr3 -34; Ni 0; Ir 0; NiBr2 -49.
ΔE = 2×(0) + 3×(-49) − 2×(-34) − 3×(0) = -79 ± 5 kcal/mol

PrBr3 + TbBr3: no products of lower energy found

BeCl2 + NbCl5: no products of lower energy found

ZrS2 + GeS2: no products of lower energy found

Pm2Se3 + MoSe2: no products of lower energy found

AlN + Zn3N2: no products of lower energy found

BeCl2 + Zn: no products of lower energy found

---

EuTe + Pr2Te3: no products of lower energy found
ScCl3 + CrCl3: no products of lower energy found
BBr3 + HBr: no products of lower energy found
7 UCl6 + 14 Tm = 3 U + 2 Tm7Cl15 + 4 UCl3   −6637 ± 80 kJ/mol
EuF3 + LuF3: no products of lower energy found
Na2S + TiS2 = NaS + NaTiS2   −18 ± 13 kJ/mol